# Polymorphs of CuC2N4S2 (calculated, ±1.4 kcal/mol)

1) P1, 175.7 Å³ per formula unit, energy above the lowest 0.0 kcal/mol; a = 7.635 Å, b = 8.017 Å, c = 11.971 Å, α = 86.7 °, β = 80.2 °, γ = 76.7 °
   Cu: 2 N at 1.81–1.99 Å, 0 to 2 S at 2.26–2.46 Å
   C: 1 N at 1.16 Å, 1 S at 1.64–1.69 Å
   S: 1 C at 1.64–1.69 Å, 0 to 1 S at 2.13–2.15 Å, 0 to 1 Cu at 2.26–2.46 Å
   N: 0 to 1 C at 1.16 Å, 0 to 1 Cu at 1.81–1.99 Å, 0 to 1 N at 1.10 Å
2) P1, 161.2 Å³ per formula unit, energy above the lowest 126.1 kcal/mol; a = 5.739 Å, b = 9.505 Å, c = 12.070 Å, α = 99.7 °, β = 93.5 °, γ = 94.8 °
   Cu: 3 to 4 N at 1.91–2.26 Å, 1 S at 2.31–2.38 Å
   C: 1 N at 1.16 Å, 1 S at 1.64–1.80 Å
   S: 1 C at 1.64–1.80 Å, 0 to 1 Cu at 2.31–2.38 Å, 0 to 2 N at 1.45–1.48 Å
   N: 0 to 1 S at 1.45–1.48 Å, 0 to 1 Cu at 1.91–2.26 Å, 0 to 1 C at 1.16 Å

* * *

# Polymorphs of CuC2O8 (±1.7 kcal/mol)

a) P1, 162.4 Å³ per formula unit, relative energy 0.0 kcal/mol
   Cu: 4 O at 1.87 Å
   C: 2 O at 1.16 Å
   O: 0 to 1 C at 1.16 Å, 0 to 1 O at 1.21–1.55 Å, 0 to 2 Cu at 1.87 Å
b) P-1, 172.8 Å³ per formula unit, relative energy 7.2 kcal/mol
   Cu: 2 O at 1.84 Å
   C: 2 O at 1.16 Å
   O: 0 to 1 C at 1.16 Å, 0 to 1 O at 1.20–1.34 Å, 0 to 1 Cu at 1.84 Å

* * *

# Polymorphs of CuC3N2O5 (±7 meV/atom)

A) P1, 159.6 Å³ per formula unit, energy above the lowest 129 meV/atom; a = 7.212 Å, b = 7.369 Å, c = 7.688 Å, α = 115.5 °, β = 115.5 °, γ = 92.5 °
   Cu: 1 O at 1.93–2.04 Å, 1 Cu at 2.37 Å
   C: 1 to 2 O at 1.16–1.24 Å, 0 to 2 N at 1.33–1.36 Å
   N: 1 N at 1.32–1.53 Å, 1 C at 1.33–1.36 Å
   O: 1 C at 1.16–1.24 Å, 0 to 1 Cu at 1.93–2.04 Å
B) P-1, 156.0 Å³ per formula unit, energy above the lowest 0 meV/atom; a = 6.491 Å, b = 7.105 Å, c = 7.291 Å, α = 101.7 °, β = 107.1 °, γ = 93.6 °
   Cu: 1 N at 1.86 Å, 2 O at 1.96–2.35 Å
   C: 1 to 2 O at 1.16–1.24 Å, 0 to 2 N at 1.32 Å
   N: 1 C at 1.32 Å, 1 N at 1.52 Å, 0 to 1 Cu at 1.86 Å
   O: 1 C at 1.16–1.24 Å, 0 to 1 Cu at 1.96–2.35 Å